Relaxed crystal structures (computed, machine-learned potential, ±0.05 eV/atom)

Ag2HPO4
Space group P3_1 (No. 144), 24 atoms in the conventional cell
Cell: a = 6.173 Å, c = 8.973 Å
Ag ×3 at 0.4972 0.7439 0.9913; neighbours 4 O at 2.21–2.64 Å
Ag ×3 at 0.9269 0.4866 0.9993; neighbours 4 O at 2.26–2.63 Å
P ×3 at 0.3197 0.1527 0.0022; neighbours 4 O at 1.52–1.58 Å
H ×3 at 0.9416 0.9496 0.1785; neighbours 1 O at 1.02 Å
O ×3 at 0.4789 0.0735 0.9123; neighbours 1 P at 1.53 Å, 2 Ag at 2.21–2.27 Å
O ×3 at 0.4824 0.4025 0.0818; neighbours 1 P at 1.53 Å, 3 Ag at 2.22–2.63 Å
O ×3 at 0.1504 0.9416 0.1076; neighbours 1 P at 1.52 Å, 2 Ag at 2.52–2.62 Å
O ×3 at 0.1541 0.2124 0.8936; neighbours 1 H at 1.02 Å, 1 P at 1.58 Å, 1 Ag at 2.64 Å
Volume 98.7 Å³ per formula unit, formation energy -1.440 eV/atom

CuAl2
Space group Fm-3m (No. 225), 12 atoms in the conventional cell
Cell: a = 5.748 Å
Al ×8 at 0.7500 0.2500 0.7500; neighbours 4 Cu at 2.49 Å, 6 Al at 2.87 Å
Cu ×4 at 0.5000 0.0000 0.0000; neighbours 8 Al at 2.49 Å
Volume 47.5 Å³ per formula unit, formation energy -0.165 eV/atom
Same arrangement of atoms: Ca2Sn, PtAl2, Ca2Ge, K2Te

KPuCO5
Space group P6_3/mmc (No. 194), 16 atoms in the conventional cell
Cell: a = 5.070 Å, c = 9.813 Å
K ×2 at 0.0000 0.0000 0.5000; neighbours 12 O at 2.95–3.00 Å
Pu ×2 at 0.6667 0.3333 0.7500; neighbours 8 O at 1.81–2.54 Å
C ×2 at 0.3333 0.6667 0.7500; neighbours 3 O at 1.28 Å
O ×4 at 0.6667 0.3333 0.9344; neighbours 1 Pu at 1.81 Å, 3 K at 3.00 Å
O ×6 at 0.8126 0.1874 0.2500; neighbours 1 C at 1.28 Å, 2 Pu at 2.54 Å, 2 K at 2.95 Å
Volume 109.2 Å³ per formula unit, formation energy -2.477 eV/atom

AuSbAsF9
Space group P2_1/c (No. 14), 48 atoms in the conventional cell
Cell: a = 7.935 Å, b = 9.097 Å, c = 12.613 Å, β = 122.46 °
Sb ×4 at 0.1636 0.6766 0.4225; neighbours 6 F at 1.86–1.95 Å
As ×4 at 0.6371 0.6366 0.8869; neighbours 3 F at 1.67 Å, 1 Au at 2.27 Å
Au ×4 at 0.8806 0.7080 0.0830; neighbours 1 F at 2.11 Å, 1 As at 2.27 Å
F ×4 at 0.4373 0.6870 0.4880; neighbours 1 Sb at 1.87 Å
F ×4 at 0.1159 0.1818 0.1614; neighbours 1 Sb at 1.88 Å
F ×4 at 0.1235 0.7540 0.2665; neighbours 1 Sb at 1.95 Å, 1 Au at 2.11 Å
F ×4 at 0.6990 0.5368 0.8015; neighbours 1 As at 1.67 Å
F ×4 at 0.8082 0.1015 0.9317; neighbours 1 Sb at 1.86 Å
F ×4 at 0.5489 0.0307 0.6304; neighbours 1 As at 1.68 Å
F ×4 at 0.1488 0.4892 0.3575; neighbours 1 Sb at 1.87 Å
F ×4 at 0.8311 0.3709 0.0257; neighbours 1 Sb at 1.88 Å
F ×4 at 0.5007 0.2646 0.7201; neighbours 1 As at 1.67 Å
Volume 192.1 Å³ per formula unit, formation energy -2.056 eV/atom

Sc44Ru7
Space group F-43m (No. 216), 408 atoms in the conventional cell
Cell: a = 20.733 Å
Sc ×48 at 0.0575 0.3365 0.0575
Sc ×24 at 0.1417 0.2500 0.2500
Sc ×16 at 0.9416 0.5584 0.9416
Sc ×48 at 0.5885 0.7143 0.5885
Sc ×48 at 0.6975 0.4877 0.6975
Sc ×16 at 0.6632 0.3368 0.1632
Sc ×16 at 0.5566 0.4434 0.0566
Sc ×16 at 0.8082 0.6918 0.8082
Sc ×48 at 0.6066 0.7112 0.1066
Sc ×48 at 0.6588 0.4784 0.1588
Sc ×24 at 0.6912 0.5000 0.0000
Ru ×16 at 0.1510 0.3490 0.1510
Ru ×24 at 0.5916 0.2500 0.2500
Ru ×16 at 0.4190 0.5810 0.9190
Volume 1114.0 Å³ per formula unit, formation energy -0.179 eV/atom
Same arrangement of atoms: Mg44Rh7, Mg44Ir7

Na4YGaSi2SO12
Space group P1 (No. 1), 126 atoms in the conventional cell
Cell: a = 8.939 Å, b = 8.962 Å, c = 21.858 Å, α = 90.29 °, β = 90.14 °, γ = 118.94 °
Na: neighbours 5 to 9 O at 2.13–3.04 Å
Y: neighbours 6 to 7 O at 2.12–2.74 Å
Ga: neighbours 5 to 6 O at 1.81–2.28 Å
Si: neighbours 4 O at 1.60–1.67 Å
S: neighbours 4 O at 1.45–1.51 Å
O: neighbours 0 to 1 S at 1.45–1.51 Å, 0 to 1 Ga at 1.81–2.28 Å, 0 to 4 Na at 2.13–3.04 Å, 0 to 1 Si at 1.60–1.67 Å, 0 to 2 Y at 2.12–2.74 Å
Volume 255.4 Å³ per formula unit, formation energy -2.602 eV/atom

Li3Cr2V5O12
Space group P1 (No. 1), 22 atoms in the conventional cell
Cell: a = 4.970 Å, b = 5.070 Å, c = 9.652 Å, α = 84.34 °, β = 78.11 °, γ = 60.76 °
Li ×1 at 0.1569 0.1606 0.7623; neighbours 6 O at 1.96–2.27 Å
Li ×1 at 0.6833 0.1556 0.2366; neighbours 6 O at 1.97–2.29 Å
Li ×1 at 0.0789 0.8392 0.0000; neighbours 6 O at 1.93–2.19 Å
V ×1 at 0.4800 0.5124 0.7608; neighbours 6 O at 1.91–2.12 Å
V ×1 at 0.9192 0.1624 0.5003; neighbours 6 O at 2.00–2.03 Å, 2 V at 2.84 Å
V ×1 at 0.4338 0.1315 0.9978; neighbours 6 O at 1.96–2.07 Å
V ×1 at 0.0069 0.5122 0.2389; neighbours 6 O at 1.92–2.14 Å
V ×1 at 0.5741 0.8526 0.5001; neighbours 6 O at 1.96–2.07 Å, 2 V at 2.84 Å
Cr ×1 at 0.7509 0.4992 0.0007; neighbours 6 O at 1.96–2.02 Å
Cr ×1 at 0.2409 0.5188 0.5001; neighbours 6 O at 1.96–2.02 Å
O ×1 at 0.0349 0.1951 0.1174; neighbours 1 Cr at 1.96 Å, 2 V at 1.97–2.02 Å, 2 Li at 1.97–2.12 Å
O ×1 at 0.6396 0.5016 0.3870; neighbours 3 V at 2.00–2.09 Å, 1 Cr at 2.02 Å, 1 Li at 2.29 Å
O ×1 at 0.2806 0.2013 0.3842; neighbours 1 Cr at 1.96 Å, 3 V at 2.00–2.14 Å, 1 Li at 2.13 Å
O ×1 at 0.1492 0.4643 0.8802; neighbours 2 V at 1.91–2.02 Å, 2 Li at 1.98–2.17 Å, 1 Cr at 2.01 Å
O ×1 at 0.4589 0.8108 0.8822; neighbours 2 Li at 1.94–2.11 Å, 2 V at 1.95–2.00 Å, 1 Cr at 2.00 Å
O ×1 at 0.2114 0.8349 0.6188; neighbours 3 V at 1.96–2.12 Å, 1 Cr at 1.99 Å, 1 Li at 2.14 Å
O ×1 at 0.7696 0.1970 0.8815; neighbours 1 Cr at 1.96 Å, 2 Li at 1.96–2.13 Å, 2 V at 1.96–2.01 Å
O ×1 at 0.8589 0.5032 0.6139; neighbours 3 V at 2.00–2.09 Å, 1 Cr at 2.02 Å, 1 Li at 2.27 Å
O ×1 at 0.5175 0.2023 0.6164; neighbours 1 Cr at 1.96 Å, 3 V at 2.00–2.12 Å, 1 Li at 2.12 Å
O ×1 at 0.3889 0.4568 0.1185; neighbours 2 V at 1.92–2.01 Å, 2 Li at 1.98–2.19 Å, 1 Cr at 2.02 Å
O ×1 at 0.7346 0.8054 0.1204; neighbours 2 V at 1.92–2.07 Å, 2 Li at 1.93–2.08 Å, 1 Cr at 1.99 Å
O ×1 at 0.9553 0.8343 0.3820; neighbours 3 V at 1.96–2.13 Å, 1 Cr at 1.99 Å, 1 Li at 2.15 Å
Volume 207.7 Å³ per formula unit, formation energy -2.427 eV/atom

K3InI6
Space group Fm-3m (No. 225), 40 atoms in the conventional cell
Cell: a = 12.203 Å
K ×8 at 0.7500 0.2500 0.7500; neighbours 12 I at 4.32 Å
K ×4 at 0.5000 0.5000 0.0000; neighbours 6 I at 3.24 Å
In ×4 at 0.5000 0.0000 0.0000; neighbours 6 I at 2.87 Å
I ×24 at 0.7348 0.0000 0.0000; neighbours 1 In at 2.87 Å, 5 K at 3.24–4.32 Å
Volume 454.3 Å³ per formula unit, formation energy -1.134 eV/atom
Same arrangement of atoms: Cs3InCl6, K3CeBr6, Cs3TbCl6, K3BiF6